Crystal structures (computed, from a machine-learned potential, ±0.03 eV per atom)

AgAuTe4
Space group P2/c (No. 13), 12 atoms in the conventional cell
Cell: a = 8.890 Å, b = 4.450 Å, c = 10.095 Å, β = 124.20 °
Ag ×2 at 0.0000 0.5324 0.7500; neighbours 6 Te at 2.75–3.27 Å
Te ×4 at 0.6909 0.5969 0.9543; neighbours 2 Au at 2.68–3.32 Å, 1 Ag at 2.75 Å, 1 Te at 2.80 Å
Te ×4 at 0.2040 0.0264 0.2026; neighbours 1 Au at 2.66 Å, 1 Te at 2.80 Å, 2 Ag at 2.89–3.27 Å
Au ×2 at 0.5000 0.0000 0.0000; neighbours 6 Te at 2.66–3.32 Å
Volume 165.1 Å³ per formula unit, formation energy -0.32 eV per formula unit

Ca2Xe9As4F42
Space group P4/ncc (No. 130), 228 atoms in the conventional cell, origin choice 2
Cell: a = 13.784 Å, c = 21.852 Å
Ca ×4 at 0.7500 0.7500 0.9218; neighbours 9 F at 2.32–2.48 Å
Ca ×4 at 0.7500 0.2500 0.7500; neighbours 8 F at 2.31–2.33 Å
As ×16 at 0.6582 0.0364 0.6447; neighbours 6 F at 1.71–1.75 Å
Xe ×16 at 0.8291 0.9870 0.8275; neighbours 2 F at 2.00 Å
Xe ×16 at 0.6644 0.0049 0.9984; neighbours 2 F at 1.96–2.06 Å
Xe ×4 at 0.7500 0.7500 0.1275; neighbours 2 F at 1.95–2.07 Å
F ×16 at 0.8458 0.8466 0.8472; neighbours 1 Xe at 2.00 Å, 1 Ca at 2.48 Å
F ×16 at 0.7559 0.9107 0.9529; neighbours 1 Xe at 2.06 Å, 1 Ca at 2.32 Å
F ×4 at 0.7500 0.7500 0.0327; neighbours 1 Xe at 2.07 Å, 1 Ca at 2.42 Å
F ×16 at 0.8126 0.1293 0.8117; neighbours 1 Xe at 2.00 Å, 1 Ca at 2.31 Å
F ×16 at 0.5769 0.0940 0.0409; neighbours 1 Xe at 1.96 Å
F ×4 at 0.7500 0.7500 0.2167; neighbours 1 Xe at 1.95 Å
F ×16 at 0.6971 0.1040 0.7078; neighbours 1 As at 1.75 Å, 1 Ca at 2.33 Å
F ×16 at 0.5464 0.0918 0.6495; neighbours 1 As at 1.72 Å
F ×16 at 0.6200 0.9473 0.6936; neighbours 1 As at 1.71 Å
F ×16 at 0.7713 0.9847 0.6411; neighbours 1 As at 1.72 Å
F ×16 at 0.6965 0.1285 0.5974; neighbours 1 As at 1.72 Å
F ×16 at 0.6211 0.9702 0.5822; neighbours 1 As at 1.72 Å
Volume 1038.0 Å³ per formula unit, formation energy -95.86 eV per formula unit

* * *

AgAuO2 polymorphs (±3 kJ/mol)

a) I4_122, 58.6 Å³ per formula unit, energy above the lowest 44.4 kJ/mol; a = 4.715 Å, c = 10.543 Å
   Ag (0.500, 0.000, 0.750): 4 O at 2.24 Å
   Au (0.000, 0.500, 0.750): 4 O at 2.02 Å
   O (0.750, 0.708, 0.875): 2 Au at 2.02 Å, 2 Ag at 2.24 Å
b) P2_1/c, 55.9 Å³ per formula unit, energy above the lowest 0.0 kJ/mol; a = 5.747 Å, b = 3.701 Å, c = 5.467 Å, β = 106.1 °
   Ag (0.000, 0.500, 0.000): 4 O at 2.14–2.72 Å
   Au (0.500, 0.500, 0.500): 4 O at 1.99 Å
   O (0.696, 0.694, 0.281): 2 Au at 1.99 Å, 2 Ag at 2.14–2.72 Å

* * *

MgAgAu2 polymorphs

1) Fm-3m, 67.4 Å³ per formula unit, relative energy 9.3 kJ/mol; a = 6.461 Å
   Mg (0.000, 0.000, 0.000): 8 Au at 2.80 Å, 6 Ag at 3.23 Å
   Ag (0.000, 0.000, 0.500): 8 Au at 2.80 Å, 6 Mg at 3.23 Å
   Au (0.250, 0.250, 0.750): 4 Ag at 2.80 Å, 4 Mg at 2.80 Å, 6 Au at 3.23 Å
2) I4/mmm, 66.8 Å³ per formula unit, relative energy 0.0 kJ/mol; a = 4.085 Å, c = 8.010 Å
   Mg (0.500, 0.500, 0.500): 8 Au at 2.86 Å, 4 Ag at 2.89 Å
   Ag (0.000, 0.000, 0.500): 8 Au at 2.86 Å, 4 Mg at 2.89 Å
   Au (0.500, 0.000, 0.750): 4 Mg at 2.86 Å, 4 Ag at 2.86 Å, 4 Au at 2.89 Å

* * *

AgAuZn2 polymorphs

a) Fm-3m, 61.1 Å³ per formula unit, energy above the lowest 0.0 kJ/mol
   Zn: 4 Ag at 2.71 Å, 4 Au at 2.71 Å
   Ag: 8 Zn at 2.71 Å, 6 Au at 3.13 Å
   Au: 8 Zn at 2.71 Å, 6 Ag at 3.13 Å

b) P4/mmm, 61.4 Å³ per formula unit, energy above the lowest 9.0 kJ/mol
   Zn: 4 Au at 2.70 Å, 4 Ag at 2.72 Å, 1 Zn at 3.03 Å
   Ag: 8 Zn at 2.72 Å, 2 Au at 3.07 Å, 4 Ag at 3.16 Å
   Au: 8 Zn at 2.70 Å, 2 Ag at 3.07 Å, 4 Au at 3.16 Å